Crystal structures of SnTa4O12 (computed, from a machine-learned potential, ±7 meV/atom)

a) C2, 237.3 Å³ per formula unit, relative energy 11 meV/atom; a = 17.694 Å, b = 4.961 Å, c = 5.464 Å, β = 98.3 °
   Ta: 6 O at 1.83–2.14 Å
   Sn: 4 O at 1.92 Å
   O: 1 to 3 Ta at 1.83–2.14 Å, 0 to 1 Sn at 1.92 Å

b) Imm2, 221.1 Å³ per formula unit, relative energy 0 meV/atom; a = 7.505 Å, b = 7.602 Å, c = 7.753 Å
   Ta: 6 O at 1.90–2.22 Å
   Sn: 8 O at 2.07–2.55 Å
   O: 2 Ta at 1.90–2.22 Å, 0 to 1 Sn at 2.07–2.55 Å

Crystal structures of SnTe (±0.3 kcal/mol)

A) F-43m, 88.0 Å³ per formula unit, energy above the lowest 19.2 kcal/mol; a = 7.062 Å
   Sn (0.750, 0.250, 0.750): 4 Te at 3.06 Å
   Te (0.000, 0.000, 0.000): 4 Sn at 3.06 Å
B) Fm-3m, 62.1 Å³ per formula unit, energy above the lowest 0.0 kcal/mol; a = 6.287 Å
   Sn (0.500, 0.500, 0.500): 6 Te at 3.14 Å
   Te (0.000, 0.000, 0.000): 6 Sn at 3.14 Å
C) Pm-3m, 55.7 Å³ per formula unit, energy above the lowest 10.0 kcal/mol; a = 3.818 Å
   Sn (0.500, 0.500, 0.500): 8 Te at 3.31 Å
   Te (0.000, 0.000, 0.000): 8 Sn at 3.31 Å